## Crystal structure (computed, from a machine-learned potential, ±0.7 kcal/mol per atom)

### MnSeO5
Space group C2/c (No. 15), 28 atoms in the conventional cell
Cell: a = 6.374 Å, b = 8.302 Å, c = 6.802 Å, β = 113.59 °
Mn ×4 at 0.5000 0.0000 0.5000; neighbours 6 O at 1.80–1.95 Å
Se ×4 at 0.0000 0.8177 0.7500; neighbours 4 O at 1.64 Å
O ×8 at 0.8783 0.7087 0.8768; neighbours 1 Se at 1.64 Å, 1 Mn at 1.95 Å
O ×8 at 0.8118 0.9324 0.5667; neighbours 1 Se at 1.64 Å, 1 Mn at 1.94 Å
O ×4 at 0.5000 0.9302 0.7500; neighbours 2 Mn at 1.80 Å
Volume 82.5 Å³ per formula unit, formation energy -172 kcal/mol

---

## Crystal structures

### MnSeO5
Space group P2_1/c (No. 14), 28 atoms in the conventional cell
Cell: a = 6.013 Å, b = 7.820 Å, c = 7.690 Å, β = 104.37 °
Mn ×4 at 0.8107 0.4607 0.3143
Se ×4 at 0.3458 0.3271 0.3680
O ×4 at 0.8526 0.9742 0.0858
O ×4 at 0.4933 0.4874 0.2870
O ×4 at 0.8081 0.7352 0.3181
O ×4 at 0.1819 0.9757 0.3890
O ×4 at 0.1964 0.7629 0.1324
Volume 87.6 Å³ per formula unit, formation energy -144 kcal/mol

### Mn2Se3O12
Space group P-1 (No. 2), 68 atoms in the conventional cell
Cell: a = 5.763 Å, b = 10.150 Å, c = 15.545 Å, α = 90.03 °, β = 90.18 °, γ = 90.14 °
Mn ×2 at 0.5032 0.9993 0.7496
Mn ×2 at 0.5033 0.5005 0.2496
Mn ×2 at 0.0730 0.2510 0.9981
Mn ×2 at 0.9270 0.7503 0.5018
Se ×2 at 0.8089 0.4911 0.9076
Se ×2 at 0.1886 0.9935 0.0927
Se ×2 at 0.1884 0.5072 0.5927
Se ×2 at 0.8087 0.0084 0.4077
Se ×2 at 0.3035 0.7495 0.8467
Se ×2 at 0.6965 0.2500 0.6534
O ×2 at 0.1663 0.8859 0.0078
O ×2 at 0.8359 0.3854 0.9943
O ×2 at 0.8361 0.1141 0.4944
O ×2 at 0.1664 0.6146 0.5077
O ×2 at 0.2870 0.1259 0.0315
O ×2 at 0.7127 0.6245 0.9687
O ×2 at 0.7129 0.8746 0.4686
O ×2 at 0.2871 0.3750 0.5316
O ×2 at 0.4513 0.9489 0.1318
O ×2 at 0.5473 0.4418 0.8706
O ×2 at 0.5466 0.0568 0.3710
O ×2 at 0.4505 0.5530 0.6321
O ×2 at 0.7406 0.1184 0.2191
O ×2 at 0.2464 0.6187 0.7813
O ×2 at 0.2476 0.8790 0.2801
O ×2 at 0.7417 0.3839 0.7180
O ×2 at 0.9752 0.2470 0.1146
O ×2 at 0.0249 0.7469 0.3853
O ×2 at 0.6866 0.8800 0.2687
O ×2 at 0.2882 0.3861 0.7474
O ×2 at 0.2870 0.1128 0.2484
O ×2 at 0.6850 0.6212 0.7693
O ×2 at 0.0971 0.2503 0.8960
O ×2 at 0.9028 0.7492 0.6039
Volume 227.3 Å³ per formula unit, formation energy -324 kcal/mol